## Relaxed crystal structure (computed, machine-learned potential, ±0.03 eV per atom)

AgMnPO4
Space group P-1 (No. 2), 28 atoms in the conventional cell
Cell: a = 5.667 Å, b = 6.611 Å, c = 9.639 Å, α = 74.32 °, β = 81.06 °, γ = 77.48 °
Mn ×2 at 0.6571 0.0625 0.2129; neighbours 5 O at 2.08–2.17 Å
Mn ×2 at 0.2200 0.8323 0.4265; neighbours 6 O at 2.08–2.39 Å
Ag ×2 at 0.3066 0.6313 0.1164; neighbours 5 O at 2.28–2.68 Å
Ag ×2 at 0.8290 0.5175 0.2468; neighbours 4 O at 2.24–2.68 Å
P ×2 at 0.3100 0.2918 0.4611; neighbours 4 O at 1.52–1.56 Å
P ×2 at 0.1839 0.1533 0.0866; neighbours 4 O at 1.52–1.55 Å
O ×2 at 0.1266 0.1634 0.4411; neighbours 1 P at 1.54 Å, 2 Mn at 2.17 Å
O ×2 at 0.3484 0.2374 0.6245; neighbours 1 P at 1.56 Å, 2 Mn at 2.17–2.39 Å, 1 Ag at 2.27 Å
O ×2 at 0.2234 0.5287 0.4006; neighbours 1 P at 1.52 Å, 1 Mn at 2.08 Å, 1 Ag at 2.63 Å
O ×2 at 0.5658 0.2172 0.3879; neighbours 1 P at 1.55 Å, 2 Mn at 2.14–2.23 Å, 1 Ag at 2.68 Å
O ×2 at 0.2396 0.9348 0.1970; neighbours 1 P at 1.55 Å, 1 Mn at 2.12 Å, 1 Ag at 2.28 Å
O ×2 at 0.2129 0.1280 0.9323; neighbours 1 P at 1.52 Å, 1 Mn at 2.08 Å, 1 Ag at 2.50 Å
O ×2 at 0.9205 0.2627 0.1240; neighbours 1 P at 1.55 Å, 1 Mn at 2.14 Å, 2 Ag at 2.24–2.68 Å
O ×2 at 0.3697 0.2851 0.1019; neighbours 1 P at 1.55 Å, 1 Mn at 2.15 Å, 2 Ag at 2.28–2.59 Å
Volume 84.4 Å³ per formula unit, formation energy -14.42 eV per formula unit